Relaxed crystal structures (calculated, from a machine-learned potential, ±0.05 eV/atom)

### LiAlP2S6
Space group C2/c (No. 15), 40 atoms in the conventional cell
Cell: a = 6.732 Å, b = 10.286 Å, c = 11.661 Å, β = 94.55 °
Li ×4 at 0.5000 0.3487 0.7500; neighbours 6 S at 2.59–2.66 Å
Al ×4 at 0.5000 0.9830 0.7500; neighbours 6 S at 2.41–2.46 Å
P ×8 at 0.6496 0.6622 0.7191; neighbours 3 S at 2.02 Å, 1 P at 2.19 Å
S ×8 at 0.1945 0.0030 0.6233; neighbours 1 P at 2.02 Å, 1 Al at 2.44 Å, 1 Li at 2.59 Å
S ×8 at 0.3443 0.1541 0.8603; neighbours 1 P at 2.02 Å, 1 Al at 2.46 Å, 1 Li at 2.64 Å
S ×8 at 0.6508 0.8301 0.6273; neighbours 1 P at 2.03 Å, 1 Al at 2.41 Å, 1 Li at 2.66 Å
Volume 201.2 Å³ per formula unit, formation energy -0.796 eV/atom

### Li2SnH14Se3O7
Space group P-1 (No. 2), 54 atoms in the conventional cell
Cell: a = 7.286 Å, b = 9.491 Å, c = 10.484 Å, α = 77.53 °, β = 71.32 °, γ = 74.40 °
Li ×2 at 0.6962 0.0812 0.2193; neighbours 4 O at 1.89–1.97 Å
Li ×2 at 0.0599 0.2607 0.1317; neighbours 4 O at 1.93–1.96 Å
Sn ×2 at 0.5980 0.3780 0.6219; neighbours 4 Se at 2.46–2.59 Å
H ×2 at 0.7954 0.2262 0.3418; neighbours 1 O at 0.98 Å
H ×2 at 0.2295 0.4424 0.1947; neighbours 1 O at 0.98 Å
H ×2 at 0.3712 0.0247 0.4021; neighbours 1 O at 0.97 Å
H ×2 at 0.9027 0.8218 0.1624; neighbours 1 O at 0.97 Å
H ×2 at 0.6995 0.0548 0.9793; neighbours 1 O at 0.98 Å
H ×2 at 0.2254 0.0126 0.2278; neighbours 1 O at 0.98 Å
H ×2 at 0.9970 0.4090 0.9038; neighbours 1 O at 0.97 Å
H ×2 at 0.6127 0.2205 0.9924; neighbours 1 O at 0.98 Å
H ×2 at 0.3957 0.1775 0.4154; neighbours 1 O at 0.97 Å
H ×2 at 0.7014 0.3355 0.2313; neighbours 1 O at 0.98 Å
H ×2 at 0.2135 0.3517 0.9046; neighbours 1 O at 0.98 Å
H ×2 at 0.0167 0.4437 0.2909; neighbours 1 O at 0.97 Å
H ×2 at 0.3840 0.0913 0.1211; neighbours 1 O at 0.98 Å
H ×2 at 0.9561 0.8608 0.2814; neighbours 1 O at 0.97 Å
Se ×2 at 0.7159 0.5993 0.4532; neighbours 2 Sn at 2.58 Å
Se ×2 at 0.4981 0.4449 0.8539; neighbours 1 Sn at 2.48 Å
Se ×2 at 0.8443 0.1512 0.5612; neighbours 1 Sn at 2.46 Å
O ×2 at 0.7965 0.2427 0.2459; neighbours 2 H at 0.98 Å, 2 Li at 1.94–1.97 Å
O ×2 at 0.6350 0.1231 0.0462; neighbours 2 H at 0.98 Å, 1 Li at 1.94 Å
O ×2 at 0.4515 0.0981 0.3606; neighbours 2 H at 0.97 Å, 1 Li at 1.91 Å
O ×2 at 0.8877 0.9017 0.2117; neighbours 2 H at 0.97 Å, 1 Li at 1.89 Å
O ×2 at 0.1021 0.4213 0.2020; neighbours 2 H at 0.97 Å, 1 Li at 1.96 Å
O ×2 at 0.0849 0.3230 0.9387; neighbours 2 H at 0.97 Å, 1 Li at 1.94 Å
O ×2 at 0.2507 0.0748 0.1394; neighbours 2 H at 0.98 Å, 1 Li at 1.93 Å
Volume 327.4 Å³ per formula unit, formation energy -1.105 eV/atom

---

Isostructural LiM3, M = Tb, Dy, Ho, Er, Tm and Lu, P6_3/mmc (No. 194) (±1.2 kcal/mol per atom)

compound  a (Å)  c (Å)  M–Li distance (Å)  formation energy from the elements (kcal/mol)
LiTb3     6.918  5.570  3.41               17
LiDy3     6.871  5.528  3.39               17
LiHo3     6.851  5.513  3.39               17
LiEr3     6.842  5.499  3.38               17
LiTm3     6.825  5.489  3.37               17
LiLu3     6.817  5.432  3.35               19

---

Relaxed crystal structures (±5 kJ/mol per atom)

### LiBa2TbIrO6
Space group R3m (No. 160), 33 atoms in the conventional cell
Cell: a = 5.799 Å, c = 16.013 Å
Ba ×3 at 0.6667 0.3333 0.0798
Ba ×3 at 0.0000 0.0000 0.2880
Li ×3 at 0.0000 0.0000 0.1293
Tb ×3 at 0.3333 0.6667 0.1711
Ir ×3 at 0.6667 0.3333 0.3239
O ×9 at 0.1593 0.3186 0.0747
O ×9 at 0.5081 0.4919 0.2509
Volume 155.5 Å³ per formula unit, formation energy −2599 kJ/mol

### LiSrCrTi4O11
Space group Pna2_1 (No. 33), 72 atoms in the conventional cell
Cell: a = 13.746 Å, b = 9.845 Å, c = 5.733 Å
Sr ×4 at 0.5950 0.1040 0.7455
Li ×4 at 0.5396 0.4216 0.7521
Ti ×4 at 0.5023 0.7729 0.7428
Ti ×4 at 0.8322 0.4300 0.7419
Ti ×4 at 0.8332 0.8895 0.7580
Ti ×4 at 0.1718 0.8404 0.9986
Cr ×4 at 0.6713 0.6652 0.5007
O ×4 at 0.7602 0.2551 0.7447
O ×4 at 0.9344 0.5599 0.7515
O ×4 at 0.8978 0.0702 0.7482
O ×4 at 0.9141 0.8156 0.5293
O ×4 at 0.4145 0.6836 0.9753
O ×4 at 0.7449 0.7450 0.7536
O ×4 at 0.9143 0.3258 0.5087
O ×4 at 0.4141 0.1718 0.9970
O ×4 at 0.5866 0.6042 0.7541
O ×4 at 0.7440 0.0014 0.5006
O ×4 at 0.2429 0.4990 0.9974
Volume 194.0 Å³ per formula unit, formation energy −5471 kJ/mol

### Li2BeH4
Space group P1 (No. 1), 42 atoms in the conventional cell
Cell: a = 5.168 Å, b = 6.569 Å, c = 13.206 Å, α = 100.28 °, β = 92.94 °, γ = 104.63 °
Li ×1 at 0.7622 0.2609 0.8350
Li ×1 at 0.6275 0.7665 0.8153
Li ×1 at 0.6471 0.9990 0.6265
Li ×1 at 0.7921 0.5971 0.6228
Li ×1 at 0.4703 0.6003 0.1556
Li ×1 at 0.4408 0.0978 0.1275
Li ×1 at 0.3735 0.3705 0.3398
Li ×1 at 0.2726 0.8837 0.3580
Li ×1 at 0.1621 0.0172 0.7428
Li ×1 at 0.9479 0.6570 0.0071
Li ×1 at 0.9710 0.9732 0.2081
Li ×1 at 0.9775 0.5375 0.2227
Be ×1 at 0.4671 0.3711 0.6895
Be ×1 at 0.2971 0.6160 0.6426
Be ×1 at 0.1399 0.7954 0.5608
Be ×1 at 0.3411 0.3065 0.5470
Be ×1 at 0.8368 0.3192 0.0548
Be ×1 at 0.8248 0.9749 0.0408
H ×1 at 0.9227 0.7805 0.2872
H ×1 at 0.8168 0.0077 0.7615
H ×1 at 0.6414 0.8594 0.1099
H ×1 at 0.6606 0.3950 0.1317
H ×1 at 0.7436 0.9943 0.3962
H ×1 at 0.7725 0.3698 0.3517
H ×1 at 0.0901 0.5567 0.5529
H ×1 at 0.2092 0.2272 0.6360
H ×1 at 0.1855 0.0733 0.9084
H ×1 at 0.2057 0.6570 0.8901
H ×1 at 0.2755 0.2285 0.4431
H ×1 at 0.8818 0.8309 0.5555
H ×1 at 0.7725 0.8233 0.9447
H ×1 at 0.7527 0.3862 0.9639
H ×1 at 0.3456 0.8533 0.4995
H ×1 at 0.6034 0.2940 0.5989
H ×1 at 0.0909 0.4911 0.0913
H ×1 at 0.0784 0.9356 0.0787
H ×1 at 0.3329 0.1091 0.2597
H ×1 at 0.3213 0.5917 0.2847
H ×1 at 0.8016 0.4897 0.3687
H ×1 at 0.6944 0.0868 0.4218
H ×1 at 0.3051 0.6909 0.9375
H ×1 at 0.3244 0.1344 0.8998
Volume 70.8 Å³ per formula unit, formation energy −71 kJ/mol

---

Li polymorphs (±7 meV/atom)

a) C2/m, 20.5 Å³ per formula unit, energy above the lowest 0 meV/atom
   Li: 12 Li at 3.07 Å
   Li: 12 Li at 3.07 Å
b) Im-3m, 20.5 Å³ per formula unit, energy above the lowest 3 meV/atom
   Li: 8 Li at 2.98 Å
c) C2, 20.5 Å³ per formula unit, energy above the lowest 0 meV/atom
   Li: 12 Li at 3.07 Å
   Li: 12 Li at 3.06–3.08 Å
   Li: 12 Li at 3.06–3.08 Å
d) Fm-3m, 20.5 Å³ per formula unit, energy above the lowest 0 meV/atom
   Li: 12 Li at 3.07 Å

---

Isostructural Li3M, M = P, As, Sb and Bi, P6_3/mmc (No. 194) (±5 kJ/mol per atom)

| compound | a (Å) | c (Å) | volume per formula unit (Å³) | formation energy from the elements (kJ/mol) |
| --- | --- | --- | --- | --- |
| Li3P | 4.208 | 7.521 | 57.7 | -308 |
| Li3As | 4.336 | 7.742 | 63.0 | -316 |
| Li3Sb | 4.643 | 8.265 | 77.2 | -282 |
| Li3Bi | 4.730 | 8.418 | 81.6 | -241 |

---

Relaxed crystal structures (±0.05 eV/atom)

### LiDyAu2
Space group Fm-3m (No. 225), 16 atoms in the conventional cell
Cell: a = 6.777 Å
Li ×4 at 0.0000 0.0000 0.0000; neighbours 8 Au at 2.93 Å, 6 Dy at 3.39 Å
Dy ×4 at 0.5000 0.5000 0.5000; neighbours 8 Au at 2.93 Å, 6 Li at 3.39 Å, 12 Dy at 4.79 Å
Au ×8 at 0.2500 0.7500 0.2500; neighbours 4 Dy at 2.93 Å, 4 Li at 2.93 Å, 6 Au at 3.39 Å
Volume 77.8 Å³ per formula unit, formation energy −0.626 eV/atom
Same arrangement of atoms: YHoIr2, TaVMn2, TbAg2Al, NpScRu2

### Li2Fe2H3P4O16
Space group P1 (No. 1), 54 atoms in the conventional cell
Cell: a = 7.811 Å, b = 7.922 Å, c = 9.556 Å, α = 91.28 °, β = 112.72 °, γ = 90.41 °
Li ×1 at 0.1038 0.1404 0.2673; neighbours 4 O at 1.90–1.99 Å
Li ×1 at 0.6000 0.1375 0.7633; neighbours 5 O at 1.89–2.44 Å
Li ×1 at 0.8878 0.8615 0.7227; neighbours 5 O at 1.91–2.48 Å
Li ×1 at 0.3738 0.8722 0.2149; neighbours 5 O at 1.90–2.21 Å
Fe ×1 at 0.2424 0.4998 0.2467; neighbours 6 O at 1.93–2.06 Å
Fe ×1 at 0.2458 0.0006 0.7515; neighbours 6 O at 1.83–2.01 Å
Fe ×1 at 0.7529 0.4986 0.7445; neighbours 6 O at 1.94–2.05 Å
Fe ×1 at 0.7466 0.0031 0.2462; neighbours 6 O at 1.83–2.02 Å
P ×1 at 0.6810 0.6628 0.4211; neighbours 4 O at 1.50–1.57 Å
P ×1 at 0.1880 0.6626 0.9288; neighbours 4 O at 1.50–1.55 Å
P ×1 at 0.8059 0.1502 0.5654; neighbours 4 O at 1.51–1.59 Å
P ×1 at 0.3064 0.1553 0.0693; neighbours 4 O at 1.51–1.58 Å
P ×1 at 0.1816 0.8441 0.4346; neighbours 4 O at 1.51–1.57 Å
P ×1 at 0.6870 0.8438 0.9301; neighbours 4 O at 1.50–1.58 Å
P ×1 at 0.3103 0.3412 0.5703; neighbours 4 O at 1.50–1.55 Å
P ×1 at 0.8110 0.3345 0.0624; neighbours 4 O at 1.50–1.57 Å
H ×1 at 0.9357 0.5981 0.3765; neighbours 1 O at 0.99 Å
H ×1 at 0.4389 0.5137 0.9730; neighbours 1 O at 0.98 Å
H ×1 at 0.0601 0.3941 0.6203; neighbours 1 O at 0.98 Å
H ×1 at 0.6867 0.4653 0.1936; neighbours 1 O at 0.98 Å
H ×1 at 0.4606 0.9790 0.4861; neighbours 1 O at 1.01 Å
H ×1 at 0.9619 0.9854 0.9864; neighbours 1 O at 1.00 Å
O ×1 at 0.3256 0.1650 0.6398; neighbours 1 P at 1.54 Å, 1 Fe at 1.95 Å, 1 Li at 2.02 Å
O ×1 at 0.8362 0.1617 0.1370; neighbours 1 P at 1.54 Å, 1 Fe at 1.94 Å, 1 Li at 1.99 Å
O ×1 at 0.9849 0.4387 0.1379; neighbours 1 P at 1.50 Å, 1 Fe at 1.93 Å
O ×1 at 0.4952 0.4319 0.6362; neighbours 1 P at 1.50 Å, 1 Fe at 1.94 Å
O ×1 at 0.7656 0.1665 0.3904; neighbours 1 P at 1.59 Å, 1 Fe at 1.83 Å
O ×1 at 0.2605 0.1658 0.8931; neighbours 1 P at 1.58 Å, 1 Fe at 1.83 Å
O ×1 at 0.8129 0.5543 0.3665; neighbours 1 H at 0.99 Å, 1 P at 1.57 Å
O ×1 at 0.3571 0.5926 0.9017; neighbours 1 H at 0.98 Å, 1 P at 1.54 Å
O ×1 at 0.0202 0.9598 0.3582; neighbours 1 P at 1.52 Å, 1 Li at 1.93 Å, 1 Fe at 2.02 Å
O ×1 at 0.5177 0.9514 0.8540; neighbours 1 P at 1.52 Å, 1 Li at 1.95 Å, 1 Fe at 2.01 Å
O ×1 at 0.1462 0.6676 0.3657; neighbours 1 P at 1.51 Å, 1 Fe at 2.06 Å
O ×1 at 0.6799 0.6705 0.8623; neighbours 1 P at 1.50 Å, 1 Fe at 1.97 Å
O ×1 at 0.6462 0.0682 0.5910; neighbours 1 P at 1.51 Å, 2 Li at 1.89–2.48 Å
O ×1 at 0.1583 0.0587 0.1011; neighbours 1 P at 1.51 Å, 2 Li at 1.90–2.21 Å
O ×1 at 0.7563 0.6774 0.5933; neighbours 1 P at 1.52 Å, 1 Li at 1.91 Å, 1 Fe at 2.05 Å
O ×1 at 0.2343 0.6836 0.0993; neighbours 1 P at 1.53 Å, 1 Li at 1.90 Å, 1 Fe at 2.03 Å
O ×1 at 0.2479 0.3201 0.3975; neighbours 1 P at 1.54 Å, 1 Li at 1.91 Å, 1 Fe at 2.04 Å
O ×1 at 0.7539 0.3146 0.8920; neighbours 1 P at 1.52 Å, 1 Li at 1.92 Å, 1 Fe at 2.05 Å
O ×1 at 0.3494 0.9220 0.4048; neighbours 1 H at 1.01 Å, 1 P at 1.57 Å, 1 Li at 1.93 Å
O ×1 at 0.8460 0.9435 0.9013; neighbours 1 H at 1.00 Å, 1 P at 1.58 Å, 2 Li at 1.95–2.44 Å
O ×1 at 0.8438 0.3321 0.6245; neighbours 1 P at 1.52 Å, 1 Fe at 2.03 Å
O ×1 at 0.3237 0.3374 0.1242; neighbours 1 P at 1.51 Å, 1 Fe at 1.99 Å
O ×1 at 0.9771 0.0417 0.6365; neighbours 1 P at 1.53 Å, 1 Li at 1.92 Å, 1 Fe at 1.99 Å
O ×1 at 0.4844 0.0536 0.1383; neighbours 1 P at 1.53 Å, 1 Fe at 1.95 Å, 1 Li at 1.97 Å
O ×1 at 0.1669 0.4474 0.6080; neighbours 1 H at 0.98 Å, 1 P at 1.55 Å
O ×1 at 0.6462 0.4224 0.0883; neighbours 1 H at 0.98 Å, 1 P at 1.57 Å
O ×1 at 0.2313 0.8345 0.6061; neighbours 1 P at 1.54 Å, 1 Fe at 1.86 Å
O ×1 at 0.7355 0.8338 0.1023; neighbours 1 P at 1.54 Å, 1 Fe at 1.88 Å
O ×1 at 0.0151 0.5563 0.8522; neighbours 1 P at 1.50 Å, 1 Fe at 1.95 Å
O ×1 at 0.4981 0.5705 0.3564; neighbours 1 P at 1.50 Å, 1 Fe at 1.93 Å
O ×1 at 0.6655 0.8389 0.3540; neighbours 1 P at 1.53 Å, 1 Fe at 1.93 Å, 1 Li at 2.17 Å
O ×1 at 0.1581 0.8377 0.8554; neighbours 1 P at 1.55 Å, 1 Fe at 1.92 Å, 1 Li at 2.01 Å
Volume 272.6 Å³ per formula unit, formation energy −2.079 eV/atom